# Crystal structures (computed, machine-learned potential, ±5 kJ/mol per atom)

### SmAuPb
Space group P6_3mc (No. 186), 6 atoms in the conventional cell
Cell: a = 4.721 Å, c = 7.519 Å
Sm ×2 at 0.0000 0.0000 0.4875; neighbours 6 Au at 3.05–3.62 Å, 6 Pb at 3.19–3.44 Å, 8 Sm at 3.76–4.72 Å
Pb ×2 at 0.3333 0.6667 0.2080; neighbours 4 Au at 2.82–3.03 Å, 6 Sm at 3.19–3.44 Å
Au ×2 at 0.3333 0.6667 0.8045; neighbours 4 Pb at 2.82–3.03 Å, 6 Sm at 3.05–3.62 Å
Volume 72.6 Å³ per formula unit, formation energy -225 kJ/mol

### Rb3InI6
Space group Fm-3m (No. 225), 40 atoms in the conventional cell
Cell: a = 12.427 Å
Rb ×8 at 0.2500 0.2500 0.7500; neighbours 12 I at 4.40 Å
Rb ×4 at 0.5000 0.0000 0.0000; neighbours 6 I at 3.35 Å
In ×4 at 0.0000 0.0000 0.0000; neighbours 6 I at 2.87 Å
I ×24 at 0.2307 0.0000 0.0000; neighbours 1 In at 2.87 Å, 5 Rb at 3.35–4.40 Å
Volume 479.8 Å³ per formula unit, formation energy -1139 kJ/mol

### CoInSi2
Space group Fm-3m (No. 225), 16 atoms in the conventional cell
Cell: a = 6.301 Å
In ×4 at 0.5000 0.0000 0.5000; neighbours 8 Si at 2.73 Å, 6 Co at 3.15 Å
Co ×4 at 0.0000 0.0000 0.5000; neighbours 8 Si at 2.73 Å, 6 In at 3.15 Å
Si ×8 at 0.2500 0.2500 0.2500; neighbours 4 Co at 2.73 Å, 4 In at 2.73 Å
Volume 62.5 Å³ per formula unit, formation energy 229 kJ/mol

### Ba3ScB9O18
Space group P6_3/m (No. 176), 62 atoms in the conventional cell
Cell: a = 7.127 Å, c = 16.252 Å
Ba ×4 at 0.3333 0.6667 0.1263; neighbours 12 O at 2.68–3.61 Å
Ba ×2 at 0.0000 0.0000 0.7500; neighbours 12 O at 2.72–3.25 Å
Sc ×2 at 0.0000 0.0000 0.0000; neighbours 6 O at 2.11 Å
B ×6 at 0.8858 0.3801 0.2500; neighbours 3 O at 1.32–1.40 Å
B ×12 at 0.2764 0.8320 0.5792; neighbours 3 O at 1.32–1.40 Å
O ×12 at 0.4931 0.8809 0.5789; neighbours 2 B at 1.40 Å, 2 Ba at 2.92–3.61 Å
O ×12 at 0.9906 0.7596 0.4214; neighbours 1 B at 1.32 Å, 1 Sc at 2.11 Å, 2 Ba at 2.94–3.25 Å
O ×6 at 0.5446 0.7110 0.7500; neighbours 2 B at 1.40 Å, 1 Ba at 2.84 Å
O ×6 at 0.5834 0.6693 0.2500; neighbours 1 B at 1.32 Å, 3 Ba at 2.68–2.72 Å
Volume 357.4 Å³ per formula unit, formation energy -9129 kJ/mol

### Eu2S3
Space group Pnma (No. 62), 20 atoms in the conventional cell
Cell: a = 7.327 Å, b = 3.943 Å, c = 15.232 Å
Eu ×4 at 0.7662 0.2500 0.9570; neighbours 7 S at 2.76–2.91 Å
Eu ×4 at 0.1400 0.2500 0.2952; neighbours 8 S at 2.76–3.07 Å
S ×4 at 0.0081 0.2500 0.1086; neighbours 5 Eu at 2.76–3.07 Å
S ×4 at 0.1504 0.2500 0.7190; neighbours 5 Eu at 2.76–2.91 Å
S ×4 at 0.3750 0.2500 0.9327; neighbours 5 Eu at 2.79–2.89 Å
Volume 110.0 Å³ per formula unit, formation energy -971 kJ/mol

### BCl
Space group P1 (No. 1), 36 atoms in the conventional cell
Cell: a = 7.255 Å, b = 10.363 Å, c = 10.869 Å, α = 92.65 °, β = 101.31 °, γ = 101.79 °
B ×1 at 0.4966 0.1291 0.2714; neighbours 5 B at 1.54–1.74 Å
B ×1 at 0.6792 0.1983 0.3997; neighbours 4 B at 1.71–1.74 Å, 1 Cl at 1.77 Å
B ×1 at 0.4688 0.2576 0.3704; neighbours 4 B at 1.72–1.74 Å, 1 Cl at 1.76 Å
B ×1 at 0.3791 0.4629 0.8431; neighbours 2 B at 1.69 Å, 1 Cl at 1.74 Å
B ×1 at 0.3388 0.0026 0.2247; neighbours 1 B at 1.54 Å, 1 Cl at 1.65 Å
B ×1 at 0.4961 0.4051 0.9716; neighbours 2 B at 1.68 Å, 1 Cl at 1.80 Å
B ×1 at 0.5102 0.2846 0.2221; neighbours 4 B at 1.70–1.72 Å, 1 Cl at 1.86 Å
B ×1 at 0.6853 0.3531 0.3509; neighbours 4 B at 1.71–1.76 Å, 1 Cl at 1.76 Å
B ×1 at 0.7128 0.2236 0.2497; neighbours 4 B at 1.70–1.76 Å, 1 Cl at 1.78 Å
B ×1 at 0.2109 0.6962 0.7310; neighbours 3 B at 1.59–1.93 Å, 1 Cl at 1.74 Å
B ×1 at 0.3441 0.6455 0.6488; neighbours 4 B at 1.59–1.62 Å
B ×1 at 0.4243 0.6149 0.7919; neighbours 3 B at 1.62–1.93 Å, 1 Cl at 1.88 Å
B ×1 at 0.4720 0.6964 0.4051; neighbours 1 B at 1.69 Å, 2 Cl at 1.74–1.75 Å
B ×1 at 0.6791 0.9004 0.8056; neighbours 1 B at 1.70 Å, 3 Cl at 1.79–1.99 Å
B ×1 at 0.7323 0.4100 0.9866; neighbours 1 B at 1.68 Å, 2 Cl at 1.73–1.74 Å
B ×1 at 0.4779 0.7230 0.5606; neighbours 3 B at 1.62–1.99 Å, 1 Cl at 1.88 Å
B ×1 at 0.5012 0.9853 0.8032; neighbours 1 B at 1.70 Å, 2 Cl at 1.73–1.76 Å
B ×1 at 0.2330 0.7563 0.5989; neighbours 3 B at 1.59–1.99 Å, 1 Cl at 1.73 Å
Cl ×1 at 0.2030 0.3412 0.7459; neighbours 1 B at 1.74 Å
Cl ×1 at 0.8175 0.1381 0.5280; neighbours 1 B at 1.77 Å
Cl ×1 at 0.2933 0.2810 0.4557; neighbours 1 B at 1.76 Å
Cl ×1 at 0.1553 0.8765 0.1726; neighbours 1 B at 1.65 Å
Cl ×1 at 0.8140 0.3242 0.8762; neighbours 1 B at 1.73 Å
Cl ×1 at 0.0631 0.6818 0.8404; neighbours 1 B at 1.74 Å
Cl ×1 at 0.8166 0.5132 0.4131; neighbours 1 B at 1.76 Å
Cl ×1 at 0.3608 0.3456 0.0871; neighbours 2 B at 1.80–1.86 Å
Cl ×1 at 0.6294 0.7378 0.8950; neighbours 2 B at 1.88–1.99 Å
Cl ×1 at 0.2941 0.5722 0.3134; neighbours 1 B at 1.74 Å
Cl ×1 at 0.8895 0.1920 0.1671; neighbours 1 B at 1.78 Å
Cl ×1 at 0.6237 0.8040 0.3291; neighbours 1 B at 1.75 Å
Cl ×1 at 0.9103 0.9948 0.8850; neighbours 1 B at 1.79 Å
Cl ×1 at 0.7080 0.8391 0.6431; neighbours 2 B at 1.88–1.91 Å
Cl ×1 at 0.4167 0.0043 0.9422; neighbours 1 B at 1.76 Å
Cl ×1 at 0.8878 0.5314 0.0963; neighbours 1 B at 1.74 Å
Cl ×1 at 0.1116 0.8351 0.4820; neighbours 1 B at 1.73 Å
Cl ×1 at 0.4291 0.0759 0.6802; neighbours 1 B at 1.73 Å
Volume 43.4 Å³ per formula unit, formation energy -84 kJ/mol

### K2Cr2HAsO10
Space group P3_2 (No. 145), 48 atoms in the conventional cell
Cell: a = 7.667 Å, c = 14.450 Å
K ×3 at 0.3448 0.2304 0.6793; neighbours 9 O at 2.69–3.51 Å
K ×3 at 0.7309 0.0652 0.8537; neighbours 9 O at 2.75–3.01 Å
Cr ×3 at 0.9060 0.6619 0.7622; neighbours 4 O at 1.61–1.85 Å
Cr ×3 at 0.3320 0.2458 0.9447; neighbours 4 O at 1.61–1.84 Å
As ×3 at 0.2222 0.5366 0.8339; neighbours 4 O at 1.63–1.71 Å
H ×3 at 0.2897 0.6168 0.6371; neighbours 1 O at 1.01 Å
O ×3 at 0.7373 0.5127 0.6900; neighbours 1 Cr at 1.61 Å, 2 K at 2.69–2.81 Å
O ×3 at 0.8184 0.7599 0.8341; neighbours 1 Cr at 1.61 Å, 2 K at 2.75–2.83 Å
O ×3 at 0.0955 0.8315 0.7055; neighbours 1 Cr at 1.61 Å, 2 K at 2.70–2.95 Å
O ×3 at 0.9896 0.5149 0.8318; neighbours 1 As at 1.71 Å, 1 Cr at 1.85 Å, 2 K at 3.01–3.08 Å
O ×3 at 0.3348 0.5648 0.7349; neighbours 1 As at 1.63 Å, 1 K at 2.72 Å
O ×3 at 0.3732 0.7330 0.9040; neighbours 1 H at 1.01 Å, 1 As at 1.70 Å, 1 K at 2.75 Å
O ×3 at 0.1602 0.3143 0.8868; neighbours 1 As at 1.70 Å, 1 Cr at 1.84 Å, 2 K at 2.90–3.51 Å
O ×3 at 0.1953 0.0488 0.0067; neighbours 1 Cr at 1.61 Å, 2 K at 2.75–3.00 Å
O ×3 at 0.4569 0.2051 0.8663; neighbours 1 Cr at 1.61 Å, 2 K at 2.80–2.87 Å
O ×3 at 0.4805 0.4286 0.0112; neighbours 1 Cr at 1.61 Å, 2 K at 2.70–2.80 Å
Volume 245.2 Å³ per formula unit, formation energy -2687 kJ/mol

### Rb4CaSe4O14
Space group P1 (No. 1), 23 atoms in the conventional cell
Cell: a = 7.628 Å, b = 8.662 Å, c = 8.668 Å, α = 113.96 °, β = 109.80 °, γ = 92.20 °
Rb ×1 at 0.5435 0.3828 0.7454; neighbours 7 O at 2.82–3.14 Å
Rb ×1 at 0.7789 0.0782 0.3189; neighbours 8 O at 2.93–3.56 Å
Rb ×1 at 0.4713 0.5561 0.3106; neighbours 7 O at 2.86–3.03 Å
Rb ×1 at 0.1950 0.9132 0.6719; neighbours 8 O at 2.77–3.63 Å
Ca ×1 at 0.0734 0.7488 0.0099; neighbours 7 O at 2.34–2.54 Å
Se ×1 at 0.0951 0.3639 0.8167; neighbours 3 O at 1.64–1.66 Å
Se ×1 at 0.2845 0.1186 0.1709; neighbours 4 O at 1.63–1.66 Å
Se ×1 at 0.8592 0.6433 0.2037; neighbours 4 O at 1.62–1.66 Å
Se ×1 at 0.7509 0.9502 0.7829; neighbours 3 O at 1.64 Å
O ×1 at 0.2761 0.5322 0.9509; neighbours 1 Se at 1.66 Å, 1 Ca at 2.48 Å, 2 Rb at 2.88–3.13 Å
O ×1 at 0.3524 0.9370 0.0720; neighbours 1 Se at 1.66 Å, 1 Ca at 2.39 Å, 2 Rb at 3.08–3.18 Å
O ×1 at 0.7496 0.4465 0.1266; neighbours 1 Se at 1.62 Å, 2 Rb at 2.94–3.03 Å
O ×1 at 0.7770 0.0887 0.7035; neighbours 1 Se at 1.64 Å, 3 Rb at 3.14–3.63 Å
O ×1 at 0.1421 0.2265 0.6458; neighbours 1 Se at 1.64 Å, 3 Rb at 2.85–2.98 Å
O ×1 at 0.4550 0.2471 0.3663; neighbours 1 Se at 1.63 Å, 3 Rb at 2.82–2.98 Å
O ×1 at 0.8262 0.7730 0.3856; neighbours 1 Se at 1.63 Å, 3 Rb at 2.85–2.95 Å
O ×1 at 0.5386 0.8237 0.6664; neighbours 1 Se at 1.64 Å, 2 Rb at 2.77–2.86 Å
O ×1 at 0.9139 0.4515 0.7462; neighbours 1 Se at 1.66 Å, 1 Ca at 2.54 Å, 2 Rb at 2.86–3.56 Å
O ×1 at 0.0955 0.0531 0.1968; neighbours 1 Se at 1.65 Å, 1 Ca at 2.43 Å, 1 Rb at 2.93 Å
O ×1 at 0.0902 0.6606 0.2469; neighbours 1 Se at 1.66 Å, 1 Ca at 2.43 Å, 2 Rb at 3.02–3.21 Å
O ×1 at 0.9140 0.8302 0.7809; neighbours 1 Se at 1.65 Å, 1 Ca at 2.34 Å, 1 Rb at 2.79 Å
O ×1 at 0.2353 0.2123 0.0362; neighbours 1 Se at 1.63 Å, 2 Rb at 2.95–3.07 Å
O ×1 at 0.7823 0.7123 0.0449; neighbours 1 Se at 1.66 Å, 1 Ca at 2.37 Å, 2 Rb at 2.93–3.10 Å
Volume 482.0 Å³ per formula unit, formation energy -3238 kJ/mol